# Relaxed crystal structures (calculated, machine-learned potential, ±0.7 kcal/mol per atom)

Fe2Te3O10
Space group P-1 (No. 2), 30 atoms in the conventional cell
Cell: a = 7.280 Å, b = 7.864 Å, c = 7.909 Å, α = 80.13 °, β = 81.34 °, γ = 82.08 °
Fe ×2 at 0.9458 0.9733 0.8167; neighbours 6 O at 1.92–2.17 Å
Fe ×2 at 0.5343 0.5249 0.6789; neighbours 6 O at 1.66–1.99 Å
Te ×2 at 0.1417 0.7198 0.4939; neighbours 3 O at 1.86–1.96 Å
Te ×2 at 0.2233 0.6509 0.9770; neighbours 4 O at 1.89–2.33 Å
Te ×2 at 0.3128 0.1858 0.8218; neighbours 3 O at 1.87–1.88 Å
O ×2 at 0.1655 0.8926 0.9811; neighbours 1 Te at 1.89 Å, 2 Fe at 2.07–2.17 Å
O ×2 at 0.8021 0.7952 0.9535; neighbours 1 Te at 1.87 Å, 1 Fe at 1.94 Å
O ×2 at 0.1116 0.7779 0.7179; neighbours 2 Te at 1.88–2.33 Å, 1 Fe at 2.01 Å
O ×2 at 0.8149 0.0601 0.6208; neighbours 1 Te at 1.86 Å, 1 Fe at 1.92 Å
O ×2 at 0.0963 0.1686 0.7278; neighbours 1 Te at 1.87 Å, 1 Fe at 1.98 Å
O ×2 at 0.4582 0.6722 0.8367; neighbours 1 Fe at 1.82 Å, 1 Te at 1.91 Å
O ×2 at 0.2971 0.4290 0.7576; neighbours 1 Te at 1.88 Å, 1 Fe at 1.95 Å
O ×2 at 0.6494 0.3459 0.8227; neighbours 1 Fe at 1.84 Å, 1 Te at 1.96 Å
O ×2 at 0.4112 0.6478 0.4844; neighbours 2 Fe at 1.94–1.99 Å, 1 Te at 1.96 Å
O ×2 at 0.7290 0.6169 0.6070; neighbours 1 Fe at 1.66 Å
Volume 219.1 Å³ per formula unit, formation energy -392 kcal/mol

FeTe6O13
Space group R-3 (No. 148), 120 atoms in the conventional cell
Cell: a = 10.147 Å, c = 18.911 Å
Fe ×6 at 0.3333 0.6667 0.9241; neighbours 6 O at 2.08–2.17 Å
Te ×18 at 0.8450 0.0819 0.0955; neighbours 4 O at 1.85–2.16 Å
Te ×18 at 0.5657 0.8377 0.2570; neighbours 4 O at 1.85–2.21 Å
O ×18 at 0.2047 0.7208 0.0976; neighbours 2 Te at 1.91–2.02 Å
O ×6 at 0.3333 0.6667 0.7545; neighbours 3 Te at 2.12 Å
O ×18 at 0.2192 0.4615 0.8601; neighbours 2 Te at 1.94–2.16 Å, 1 Fe at 2.17 Å
O ×18 at 0.1370 0.5221 0.9798; neighbours 1 Te at 1.85 Å, 1 Fe at 2.08 Å
O ×18 at 0.2494 0.9979 0.0521; neighbours 2 Te at 1.85–2.21 Å
Volume 281.0 Å³ per formula unit, formation energy -545 kcal/mol